# Crystal structures of MgSmSe3 (calculated, machine-learned potential, ±7 meV/atom)

a) P-1, 122.6 Å³ per formula unit, energy above the lowest 0 meV/atom
   Sm: 7 Se at 2.90–3.25 Å
   Mg: 6 Se at 2.68–2.73 Å
   Se: 2 Mg at 2.69 Å, 2 Sm at 2.95 Å
   Se: 2 Mg at 2.68 Å, 2 Sm at 2.94–2.98 Å
   Se: 2 Mg at 2.70–2.73 Å, 3 Sm at 2.90–3.25 Å

b) R-3, 131.3 Å³ per formula unit, energy above the lowest 78 meV/atom
   Sm: 6 Se at 2.84–2.90 Å
   Mg: 6 Se at 2.64–2.79 Å
   Se: 2 Mg at 2.64–2.79 Å, 2 Sm at 2.84–2.90 Å